## Lowest-energy products of mixtures of solids, 0 K (calculated)

EuS + CdS: no products of lower energy found
Li2O + Sm2O3: no products of lower energy found
2 PuF4 + Cu ⟶ CuF2 + 2 PuF3   -11 ± 5 kcal/mol
Ce2O3 + 2 Er ⟶ 2 Ce + Er2O3   -21 ± 3 kcal/mol
4 TiS2 + 2 Co2S3 ⟶ 3 CoS2 + CoTi4S8   -3 ± 12 kcal/mol
2 Nb2O5 + 6 Na ⟶ Na3NbO4 + 3 NaNbO2   -221 ± 9 kcal/mol

HgSe + 2 Pd = PdHg + PdSe   -22 ± 4 kcal/mol
2 FeF3 + 3 Be = 2 Fe + 3 BeF2   -266 ± 5 kcal/mol